Relaxed crystal structures (computed, from a machine-learned potential, ±0.7 kcal/mol per atom)

BaCuAlSnO5
Space group Cm (No. 8), 18 atoms in the conventional cell
Cell: a = 5.825 Å, b = 5.501 Å, c = 7.716 Å, β = 99.73 °
Ba ×2 at 0.0491 0.5000 0.0380; neighbours 10 O at 2.76–3.63 Å
Al ×2 at 0.9787 0.5000 0.4458; neighbours 4 O at 1.81–1.89 Å
Cu ×2 at 0.5688 0.5000 0.2778; neighbours 4 O at 1.98–2.05 Å
Sn ×2 at 0.4351 0.5000 0.6809; neighbours 5 O at 1.96–2.13 Å
O ×4 at 0.1350 0.2775 0.6106; neighbours 1 Al at 1.89 Å, 2 Sn at 2.05–2.13 Å, 1 Ba at 3.63 Å
O ×4 at 0.8473 0.7302 0.2932; neighbours 1 Al at 1.81 Å, 2 Cu at 1.98–2.05 Å, 2 Ba at 2.76–2.82 Å
O ×2 at 0.5037 0.5000 0.9378; neighbours 1 Sn at 1.96 Å, 4 Ba at 2.86–3.14 Å
Volume 121.9 Å³ per formula unit, formation energy -427 kcal/mol

BaCu3AlSe4
Space group P-43m (No. 215), 9 atoms in the conventional cell
Cell: a = 6.142 Å
Ba ×1 at 0.0000 0.0000 0.0000; neighbours 4 Se at 2.99 Å
Al ×1 at 0.5000 0.5000 0.5000; neighbours 4 Se at 2.32 Å
Cu ×3 at 0.5000 0.0000 0.5000; neighbours 4 Se at 2.57 Å
Se ×4 at 0.7185 0.7185 0.7185; neighbours 1 Al at 2.32 Å, 3 Cu at 2.57 Å, 1 Ba at 2.99 Å
Volume 231.7 Å³ per formula unit, formation energy -172 kcal/mol
Same arrangement of atoms: RbCoCu3Se4, CsCu3GeSe4, Cu3NiPbSe4, CsCu3ZrSe4

Ba6Dy2Al4O15
Space group P2/c (No. 13), 54 atoms in the conventional cell
Cell: a = 7.823 Å, b = 5.881 Å, c = 18.275 Å, β = 91.61 °
Ba ×4 at 0.9988 0.7554 0.0818; neighbours 10 O at 2.50–3.21 Å
Ba ×4 at 0.5290 0.7483 0.0904; neighbours 10 O at 2.72–3.43 Å
Ba ×2 at 0.5000 0.7257 0.7500; neighbours 10 O at 2.66–3.60 Å
Ba ×2 at 0.0000 0.6779 0.7500; neighbours 8 O at 2.74–2.92 Å
Dy ×4 at 0.7466 0.7490 0.9105; neighbours 6 O at 2.22–2.39 Å
Al ×4 at 0.7469 0.7474 0.5568; neighbours 4 O at 1.77 Å
Al ×4 at 0.7216 0.7684 0.2672; neighbours 4 O at 1.73–1.78 Å
O ×2 at 0.5000 0.2080 0.7500; neighbours 2 Al at 1.76 Å, 4 Ba at 2.84–3.04 Å
O ×4 at 0.7342 0.5016 0.0022; neighbours 1 Al at 1.77 Å, 1 Dy at 2.22 Å, 4 Ba at 2.72–3.03 Å
O ×4 at 0.5565 0.7627 0.6074; neighbours 1 Al at 1.78 Å, 1 Dy at 2.39 Å, 3 Ba at 2.66–3.03 Å
O ×4 at 0.7353 0.0165 0.9956; neighbours 1 Al at 1.78 Å, 1 Dy at 2.22 Å, 4 Ba at 2.87–2.98 Å
O ×4 at 0.8079 0.3210 0.6862; neighbours 1 Al at 1.73 Å, 4 Ba at 2.50–3.60 Å
O ×4 at 0.7454 0.4522 0.8331; neighbours 1 Al at 1.78 Å, 1 Dy at 2.25 Å, 4 Ba at 2.78–2.90 Å
O ×4 at 0.7729 0.9739 0.8109; neighbours 1 Al at 1.75 Å, 1 Dy at 2.27 Å, 4 Ba at 2.74–3.43 Å
O ×4 at 0.9603 0.7537 0.5923; neighbours 1 Al at 1.77 Å, 1 Dy at 2.30 Å, 4 Ba at 2.91–3.21 Å
Volume 420.2 Å³ per formula unit, formation energy -2144 kcal/mol

BaErAl3SiN4O3
Space group P6_3mc (No. 186), 26 atoms in the conventional cell
Cell: a = 6.084 Å, c = 10.037 Å
Ba ×2 at 0.3333 0.6667 0.0517; neighbours 6 N at 3.05 Å, 6 O at 3.06 Å
Er ×2 at 0.3333 0.6667 0.4361; neighbours 3 N at 2.24 Å, 3 O at 2.36 Å
Al ×6 at 0.3314 0.1657 0.2381; neighbours 2 O at 1.80 Å, 2 N at 1.82–1.93 Å
Si ×2 at 0.0000 0.0000 0.5005; neighbours 4 N at 1.72–1.82 Å
N ×2 at 0.0000 0.0000 0.3189; neighbours 1 Si at 1.82 Å, 3 Al at 1.93 Å
N ×6 at 0.3080 0.1540 0.0568; neighbours 1 Si at 1.72 Å, 1 Al at 1.82 Å, 1 Er at 2.24 Å, 2 Ba at 3.05 Å
O ×6 at 0.9775 0.4887 0.2939; neighbours 2 Al at 1.80 Å, 1 Er at 2.36 Å, 2 Ba at 3.06 Å
Volume 160.9 Å³ per formula unit, formation energy -715 kcal/mol
Same arrangement of atoms: SrErAl3SiN4O3

Ba3AlF9
Space group Pnc2 (No. 30), 104 atoms in the conventional cell
Cell: a = 7.493 Å, b = 14.784 Å, c = 14.398 Å
Ba ×4 at 0.7405 0.3896 0.4015; neighbours 10 F at 2.56–3.20 Å
Ba ×2 at 0.0000 0.5000 0.8559; neighbours 12 F at 2.65–3.08 Å
Ba ×4 at 0.2412 0.8119 0.1985; neighbours 10 F at 2.58–3.35 Å
Ba ×4 at 0.7487 0.7271 0.2797; neighbours 10 F at 2.57–3.02 Å
Ba ×4 at 0.4966 0.3558 0.0049; neighbours 13 F at 2.61–3.34 Å
Ba ×4 at 0.7718 0.9052 0.0671; neighbours 9 F at 2.60–3.05 Å
Ba ×2 at 0.0000 0.5000 0.1805; neighbours 9 F at 2.63–2.95 Å
Al ×2 at 0.5000 0.5000 0.8096; neighbours 6 F at 1.78–1.83 Å
Al ×2 at 0.5000 0.5000 0.2063; neighbours 6 F at 1.79–1.81 Å
Al ×4 at 0.9844 0.1987 0.4846; neighbours 6 F at 1.78–1.83 Å
F ×4 at 0.6705 0.5287 0.2886; neighbours 1 Al at 1.79 Å, 3 Ba at 2.67–2.99 Å
F ×2 at 0.5000 0.5000 0.4920; neighbours 4 Ba at 2.70–2.76 Å
F ×4 at 0.9319 0.3395 0.2514; neighbours 4 Ba at 2.62–2.70 Å
F ×4 at 0.4356 0.6181 0.2091; neighbours 1 Al at 1.81 Å, 4 Ba at 3.01–3.22 Å
F ×4 at 0.2175 0.7538 0.5326; neighbours 1 Al at 1.81 Å, 3 Ba at 2.58–2.86 Å
F ×4 at 0.6591 0.4917 0.9035; neighbours 1 Al at 1.81 Å, 3 Ba at 2.65–2.93 Å
F ×4 at 0.1513 0.6814 0.8801; neighbours 1 Al at 1.83 Å, 4 Ba at 2.70–3.24 Å
F ×4 at 0.6735 0.0113 0.2260; neighbours 1 Al at 1.78 Å, 3 Ba at 2.72–3.08 Å
F ×4 at 0.3396 0.4774 0.1153; neighbours 1 Al at 1.81 Å, 3 Ba at 2.67–3.18 Å
F ×4 at 0.1347 0.5746 0.5668; neighbours 4 Ba at 2.60–2.74 Å
F ×4 at 0.9233 0.8712 0.2286; neighbours 4 Ba at 2.58–2.70 Å
F ×4 at 0.4458 0.2002 0.9242; neighbours 4 Ba at 2.57–3.05 Å
F ×4 at 0.0784 0.9107 0.5237; neighbours 1 Al at 1.78 Å, 3 Ba at 2.68–3.30 Å
F ×2 at 0.0000 0.5000 0.3764; neighbours 3 Ba at 2.56–2.82 Å
F ×4 at 0.1084 0.2786 0.0877; neighbours 1 Al at 1.78 Å, 4 Ba at 2.88–3.35 Å
F ×4 at 0.5189 0.8764 0.3118; neighbours 1 Al at 1.83 Å, 3 Ba at 2.80–2.84 Å
F ×4 at 0.0495 0.3077 0.4395; neighbours 1 Al at 1.81 Å, 3 Ba at 2.67–2.80 Å
F ×4 at 0.1729 0.3476 0.9255; neighbours 1 Al at 1.79 Å, 3 Ba at 2.68–2.82 Å
F ×4 at 0.4440 0.2181 0.1335; neighbours 4 Ba at 2.58–2.78 Å
Volume 199.4 Å³ per formula unit, formation energy -1241 kcal/mol

Ba3AlF9
Space group Pnma (No. 62), 104 atoms in the conventional cell
Cell: a = 19.674 Å, b = 5.515 Å, c = 15.092 Å
Ba ×4 at 0.1085 0.2500 0.6912; neighbours 10 F at 2.62–2.98 Å
Ba ×4 at 0.2426 0.2500 0.2886; neighbours 11 F at 2.63–3.51 Å
Ba ×4 at 0.3214 0.2500 0.0058; neighbours 9 F at 2.58–2.99 Å
Ba ×4 at 0.0299 0.2500 0.4071; neighbours 9 F at 2.57–3.05 Å
Ba ×4 at 0.3172 0.2500 0.5749; neighbours 10 F at 2.49–2.95 Å
Ba ×4 at 0.9970 0.2500 0.1227; neighbours 11 F at 2.54–3.37 Å
Al ×4 at 0.1185 0.2500 0.9271; neighbours 6 F at 1.79–1.83 Å
Al ×4 at 0.3879 0.2500 0.7789; neighbours 6 F at 1.78–1.80 Å
F ×4 at 0.4725 0.2500 0.8210; neighbours 1 Al at 1.78 Å, 3 Ba at 2.68–3.05 Å
F ×4 at 0.2992 0.2500 0.7506; neighbours 1 Al at 1.80 Å, 3 Ba at 2.68–2.93 Å
F ×4 at 0.1873 0.2500 0.0053; neighbours 1 Al at 1.80 Å, 3 Ba at 2.64–2.95 Å
F ×4 at 0.0444 0.2500 0.8564; neighbours 1 Al at 1.81 Å, 3 Ba at 2.79–2.89 Å
F ×4 at 0.2257 0.2500 0.4614; neighbours 4 Ba at 2.49–2.99 Å
F ×4 at 0.4428 0.2500 0.2247; neighbours 4 Ba at 2.54–2.98 Å
F ×8 at 0.2146 0.9932 0.6456; neighbours 4 Ba at 2.60–2.69 Å
F ×8 at 0.0731 0.0060 0.5451; neighbours 4 Ba at 2.57–2.68 Å
F ×8 at 0.3658 0.0180 0.8582; neighbours 1 Al at 1.80 Å, 3 Ba at 2.63–2.80 Å
F ×8 at 0.0776 0.0180 0.9950; neighbours 1 Al at 1.83 Å, 3 Ba at 2.74–2.81 Å
F ×8 at 0.1560 0.0211 0.8586; neighbours 1 Al at 1.79 Å, 3 Ba at 2.71–3.37 Å
F ×8 at 0.4030 0.0189 0.6972; neighbours 1 Al at 1.80 Å, 3 Ba at 2.71–3.51 Å
Volume 204.7 Å³ per formula unit, formation energy -1241 kcal/mol

BaAlF5
Space group P1 (No. 1), 42 atoms in the conventional cell
Cell: a = 5.185 Å, b = 7.339 Å, c = 14.832 Å, α = 79.34 °, β = 88.19 °, γ = 87.86 °
Ba ×1 at 0.7386 0.6026 0.1292; neighbours 13 F at 2.58–3.40 Å
Ba ×1 at 0.2543 0.3947 0.8701; neighbours 13 F at 2.59–3.39 Å
Ba ×1 at 0.2402 0.0694 0.1964; neighbours 12 F at 2.55–3.40 Å
Ba ×1 at 0.7583 0.9307 0.8034; neighbours 12 F at 2.55–3.39 Å
Ba ×1 at 0.7070 0.7513 0.4440; neighbours 13 F at 2.58–3.39 Å
Ba ×1 at 0.2917 0.2488 0.5553; neighbours 13 F at 2.59–3.39 Å
Al ×1 at 0.7728 0.2019 0.3582; neighbours 6 F at 1.77–1.85 Å
Al ×1 at 0.2258 0.7985 0.6411; neighbours 6 F at 1.76–1.85 Å
Al ×1 at 0.7337 0.1537 0.0262; neighbours 6 F at 1.76–1.87 Å
Al ×1 at 0.2430 0.8471 0.9746; neighbours 6 F at 1.75–1.86 Å
Al ×1 at 0.2526 0.5294 0.3224; neighbours 6 F at 1.76–1.90 Å
Al ×1 at 0.7439 0.4713 0.6774; neighbours 6 F at 1.76–1.90 Å
F ×1 at 0.9704 0.6559 0.2835; neighbours 1 Al at 1.76 Å, 3 Ba at 2.71–3.40 Å
F ×1 at 0.0244 0.3436 0.7175; neighbours 1 Al at 1.76 Å, 3 Ba at 2.68–3.39 Å
F ×1 at 0.7375 0.2493 0.9068; neighbours 1 Al at 1.78 Å, 3 Ba at 2.72–3.02 Å
F ×1 at 0.2336 0.7565 0.0943; neighbours 1 Al at 1.78 Å, 3 Ba at 2.84–2.98 Å
F ×1 at 0.0074 0.2744 0.0454; neighbours 1 Al at 1.76 Å, 3 Ba at 2.74–3.17 Å
F ×1 at 0.0532 0.6714 0.9468; neighbours 1 Al at 1.77 Å, 3 Ba at 2.67–3.09 Å
F ×1 at 0.4514 0.7194 0.2778; neighbours 1 Al at 1.78 Å, 3 Ba at 2.82–2.89 Å
F ×1 at 0.5447 0.2809 0.7215; neighbours 1 Al at 1.78 Å, 3 Ba at 2.83–2.88 Å
F ×1 at 0.5262 0.3271 0.0577; neighbours 1 Al at 1.76 Å, 3 Ba at 2.73–3.11 Å
F ×1 at 0.5290 0.7243 0.9547; neighbours 1 Al at 1.75 Å, 3 Ba at 2.73–3.31 Å
F ×1 at 0.5539 0.3996 0.3733; neighbours 2 Al at 1.85–1.90 Å, 2 Ba at 3.02–3.10 Å
F ×1 at 0.4446 0.6008 0.6257; neighbours 2 Al at 1.85–1.90 Å, 2 Ba at 3.02–3.10 Å
F ×1 at 0.7356 0.1148 0.4770; neighbours 1 Al at 1.77 Å, 3 Ba at 2.77–3.39 Å
F ×1 at 0.2622 0.8857 0.5224; neighbours 1 Al at 1.76 Å, 3 Ba at 2.78–3.39 Å
F ×1 at 0.9806 0.0076 0.3473; neighbours 1 Al at 1.78 Å, 2 Ba at 2.55–2.58 Å
F ×1 at 0.0184 0.9926 0.6525; neighbours 1 Al at 1.78 Å, 2 Ba at 2.55–2.59 Å
F ×1 at 0.3053 0.4291 0.2244; neighbours 1 Al at 1.76 Å, 3 Ba at 2.78–3.40 Å
F ×1 at 0.6900 0.5722 0.7756; neighbours 1 Al at 1.76 Å, 3 Ba at 2.77–3.39 Å
F ×1 at 0.0578 0.3306 0.3799; neighbours 2 Al at 1.85 Å, 1 Ba at 2.86 Å
F ×1 at 0.9400 0.6694 0.6200; neighbours 2 Al at 1.85 Å, 1 Ba at 2.86 Å
F ×1 at 0.5072 0.0711 0.3389; neighbours 1 Al at 1.77 Å, 2 Ba at 2.57–2.75 Å
F ×1 at 0.4919 0.9293 0.6605; neighbours 1 Al at 1.77 Å, 2 Ba at 2.57–2.75 Å
F ×1 at 0.2259 0.5963 0.4329; neighbours 1 Al at 1.80 Å, 3 Ba at 2.80–2.89 Å
F ×1 at 0.7732 0.4034 0.5671; neighbours 1 Al at 1.80 Å, 3 Ba at 2.80–2.89 Å
F ×1 at 0.7338 0.0081 0.1370; neighbours 1 Al at 1.79 Å, 3 Ba at 2.73–3.00 Å
F ×1 at 0.2487 0.9896 0.8628; neighbours 1 Al at 1.79 Å, 3 Ba at 2.79–3.00 Å
F ×1 at 0.8190 0.2914 0.2398; neighbours 1 Al at 1.77 Å, 2 Ba at 2.58–2.81 Å
F ×1 at 0.1815 0.7076 0.7591; neighbours 1 Al at 1.76 Å, 2 Ba at 2.59–2.82 Å
F ×1 at 0.4319 0.0362 0.0063; neighbours 2 Al at 1.86 Å, 2 Ba at 3.01–3.13 Å
F ×1 at 0.9323 0.9656 0.9920; neighbours 2 Al at 1.83 Å, 2 Ba at 3.02–3.21 Å
Volume 92.3 Å³ per formula unit, formation energy -661 kcal/mol

BaAlF5
Space group P2_12_12_1 (No. 19), 28 atoms in the conventional cell
Cell: a = 4.861 Å, b = 5.583 Å, c = 13.618 Å
Ba ×4 at 0.7723 0.3414 0.3424; neighbours 12 F at 2.62–3.28 Å
Al ×4 at 0.1808 0.8503 0.4156; neighbours 6 F at 1.76–1.86 Å
F ×4 at 0.9729 0.6564 0.4984; neighbours 2 Al at 1.84–1.86 Å, 1 Ba at 2.92 Å
F ×4 at 0.8964 0.8509 0.3308; neighbours 1 Al at 1.80 Å, 3 Ba at 2.81–2.91 Å
F ×4 at 0.9478 0.6013 0.0206; neighbours 1 Al at 1.76 Å, 2 Ba at 2.67 Å
F ×4 at 0.6454 0.5457 0.1675; neighbours 1 Al at 1.78 Å, 3 Ba at 2.62–3.28 Å
F ×4 at 0.2005 0.4074 0.8522; neighbours 1 Al at 1.77 Å, 3 Ba at 2.70–3.01 Å
Volume 92.4 Å³ per formula unit, formation energy -662 kcal/mol